Relaxed crystal structures (computed, ±0.03 eV/atom)

### PbCNBr3
Space group Pna2_1 (No. 33), 24 atoms in the conventional cell
Cell: a = 7.185 Å, b = 7.201 Å, c = 13.787 Å
Pb ×4; neighbours 4 Br at 2.85–2.96 Å, 2 N at 3.06–3.08 Å
C ×4; neighbours 1 N at 1.16 Å, 1 Br at 1.78 Å
Br ×4; neighbours 1 C at 1.78 Å
Br ×4; neighbours 2 Pb at 2.87–2.94 Å
Br ×4; neighbours 2 Pb at 2.85–2.96 Å
N ×4; neighbours 1 C at 1.16 Å, 2 Pb at 3.06–3.08 Å
Volume 178.3 Å³ per formula unit, formation energy -0.085 eV/atom

### PbC2N4S2Br2
Space group P2_1 (No. 4), 22 atoms in the conventional cell
Cell: a = 5.294 Å, b = 9.673 Å, c = 9.202 Å, β = 95.95 °
Pb ×2; neighbours 2 N at 2.46–2.79 Å, 3 Br at 2.75–3.63 Å, 1 S at 2.95 Å
C ×2; neighbours 2 N at 1.37 Å, 1 S at 1.61 Å
C ×2; neighbours 2 N at 1.17–1.32 Å
S ×2; neighbours 1 C at 1.61 Å, 1 Pb at 2.95 Å
S ×2; neighbours 1 N at 1.68 Å, 1 Br at 2.23 Å
Br ×2; neighbours 1 S at 2.23 Å
Br ×2; neighbours 3 Pb at 2.75–3.63 Å
N ×2; neighbours 1 N at 1.30 Å, 1 C at 1.37 Å
N ×2; neighbours 1 N at 1.30 Å, 1 C at 1.37 Å
N ×2; neighbours 1 C at 1.17 Å, 1 Pb at 2.79 Å
N ×2; neighbours 1 C at 1.32 Å, 1 S at 1.68 Å, 1 Pb at 2.46 Å
Volume 234.3 Å³ per formula unit, formation energy 0.512 eV/atom

### PbCN2SBr2
Space group P2_1 (No. 4), 14 atoms in the conventional cell
Cell: a = 3.942 Å, b = 16.951 Å, c = 4.722 Å, β = 91.76 °
Pb ×2; neighbours 6 Br at 2.87–3.35 Å, 1 N at 3.04 Å
C ×2; neighbours 2 N at 1.21–1.24 Å
S ×2; neighbours 2 N at 1.70–1.72 Å
Br ×2; neighbours 2 Pb at 2.87–2.94 Å
Br ×2; neighbours 4 Pb at 3.07–3.35 Å
N ×2; neighbours 1 C at 1.24 Å, 1 S at 1.72 Å, 1 Pb at 3.04 Å
N ×2; neighbours 1 C at 1.21 Å, 1 S at 1.70 Å
Volume 157.7 Å³ per formula unit, formation energy 0.092 eV/atom

### PbCN2SBr2
Space group P2_1 (No. 4), 14 atoms in the conventional cell
Cell: a = 3.975 Å, b = 10.796 Å, c = 7.917 Å, β = 95.43 °
Pb ×2; neighbours 2 N at 2.17–2.19 Å, 2 S at 2.63–2.75 Å, 3 Br at 2.72–3.72 Å
C ×2; neighbours 2 N at 1.23 Å
S ×2; neighbours 1 Br at 2.18 Å, 2 Pb at 2.63–2.75 Å
Br ×2; neighbours 2 Pb at 2.72–2.98 Å
Br ×2; neighbours 1 S at 2.18 Å, 1 Pb at 3.72 Å
N ×2; neighbours 1 C at 1.23 Å, 1 Pb at 2.19 Å
N ×2; neighbours 1 C at 1.23 Å, 1 Pb at 2.17 Å
Volume 169.1 Å³ per formula unit, formation energy 0.338 eV/atom